# Crystal structures of Cd2SiP4O14 (calculated, machine-learned potential, ±7 meV/atom)

A) C2/c, 301.0 Å³ per formula unit, relative energy 40 meV/atom; a = 17.972 Å, b = 5.442 Å, c = 12.799 Å, β = 105.9 °
   Cd: 5 O at 2.14–2.37 Å
   Si: 4 O at 1.61 Å
   P: 4 O at 1.48–1.61 Å
   O: 1 to 2 P at 1.48–1.61 Å, 0 to 1 Si at 1.61 Å, 0 to 2 Cd at 2.14–2.37 Å

B) C2/c, 268.0 Å³ per formula unit, relative energy 0 meV/atom; a = 17.231 Å, b = 5.130 Å, c = 12.470 Å, β = 103.5 °
   Cd: 6 O at 2.18–2.33 Å
   Si: 4 O at 1.59 Å
   P: 4 O at 1.48–1.60 Å
   O: 1 to 2 P at 1.48–1.60 Å, 0 to 1 Si at 1.59 Å, 0 to 2 Cd at 2.18–2.33 Å

---

# Crystal structures of CdSnO3 (±0.8 kcal/mol)

A) Pm-3m, 62.7 Å³ per formula unit, energy above the lowest 42.2 kcal/mol; a = 3.972 Å
   Cd (0.500, 0.500, 0.500): no near neighbours
   Sn (0.000, 0.000, 0.000): 6 O at 1.99 Å
   O (0.000, 0.000, 0.500): 2 Sn at 1.99 Å

B) Pnma, 59.2 Å³ per formula unit, energy above the lowest 0.8 kcal/mol; a = 5.557 Å, b = 7.849 Å, c = 5.432 Å
   Cd (0.454, 0.250, 0.011): 6 O at 2.23–2.61 Å
   Sn (0.000, 0.500, 0.000): 6 O at 2.04–2.07 Å
   O (0.949, 0.750, 0.112): 2 Sn at 2.07 Å, 2 Cd at 2.23–2.34 Å
   O (0.697, 0.060, 0.193): 2 Sn at 2.04 Å, 2 Cd at 2.24–2.61 Å

C) P2_1/m, 73.4 Å³ per formula unit, energy above the lowest 13.1 kcal/mol; a = 5.789 Å, b = 3.236 Å, c = 8.271 Å, β = 108.6 °
   Cd (0.552, 0.250, 0.837): 5 O at 2.11–2.47 Å
   Sn (0.017, 0.750, 0.674): 6 O at 1.99–2.15 Å
   O (0.849, 0.250, 0.740): 2 Sn at 2.05 Å, 1 Cd at 2.11 Å
   O (0.813, 0.750, 0.419): 3 Sn at 2.06–2.15 Å, 1 Cd at 2.47 Å
   O (0.682, 0.250, 0.125): 1 Sn at 1.99 Å, 3 Cd at 2.20–2.26 Å

D) R-3, 63.5 Å³ per formula unit, energy above the lowest 0.0 kcal/mol; a = 5.436 Å, c = 14.892 Å
   Cd (0.333, 0.667, 0.033): 6 O at 2.21–2.44 Å
   Sn (0.000, 0.000, 0.154): 6 O at 2.04–2.10 Å
   O (0.949, 0.646, 0.090): 2 Sn at 2.04–2.10 Å, 2 Cd at 2.21–2.44 Å

---

# Relaxed crystal structures (±0.05 eV/atom)

Mg14CdSnO16
Space group Pm (No. 6), 32 atoms in the conventional cell
Cell: a = 4.375 Å, b = 8.545 Å, c = 8.546 Å, β = 90.11 °
Mg ×1; neighbours 6 O at 1.99–2.21 Å
Mg ×1; neighbours 6 O at 1.99–2.21 Å
Mg ×2; neighbours 6 O at 2.08–2.27 Å
Mg ×2; neighbours 6 O at 2.10–2.19 Å
Mg ×1; neighbours 6 O at 2.08–2.26 Å
Mg ×1; neighbours 6 O at 2.10–2.19 Å
Mg ×1; neighbours 6 O at 2.08–2.28 Å
Mg ×1; neighbours 6 O at 2.10–2.19 Å
Mg ×2; neighbours 6 O at 2.12–2.20 Å
Mg ×2; neighbours 6 O at 2.12–2.20 Å
Cd ×1; neighbours 6 O at 2.19–2.23 Å
Sn ×1; neighbours 6 O at 1.97–2.41 Å
O ×1; neighbours 5 Mg at 1.99–2.26 Å, 1 Sn at 2.30 Å
O ×1; neighbours 5 Mg at 2.04–2.19 Å, 1 Cd at 2.23 Å
O ×1; neighbours 5 Mg at 1.99–2.28 Å, 1 Sn at 2.30 Å
O ×1; neighbours 5 Mg at 2.04–2.19 Å, 1 Cd at 2.23 Å
O ×2; neighbours 6 Mg at 2.13–2.20 Å
O ×2; neighbours 6 Mg at 2.14–2.20 Å
O ×1; neighbours 2 Sn at 1.97–2.41 Å, 4 Mg at 2.20–2.26 Å
O ×1; neighbours 6 Mg at 2.08–2.21 Å
O ×1; neighbours 6 Mg at 2.08–2.21 Å
O ×1; neighbours 4 Mg at 2.17 Å, 2 Cd at 2.19 Å
O ×2; neighbours 5 Mg at 1.99–2.27 Å, 1 Sn at 2.29 Å
O ×2; neighbours 5 Mg at 2.04–2.19 Å, 1 Cd at 2.23 Å
Volume 319.5 Å³ per formula unit, formation energy −2.761 eV/atom

MnRu2Ge
Space group Fm-3m (No. 225), 16 atoms in the conventional cell
Cell: a = 5.961 Å
Mn ×4; neighbours 8 Ru at 2.58 Å, 6 Ge at 2.98 Å
Ge ×4; neighbours 8 Ru at 2.58 Å, 6 Mn at 2.98 Å
Ru ×8; neighbours 4 Ge at 2.58 Å, 4 Mn at 2.58 Å, 6 Ru at 2.98 Å
Volume 52.9 Å³ per formula unit, formation energy −0.318 eV/atom

ZnH35Si3GeC13ClO
Space group P2_1/c (No. 14), 220 atoms in the conventional cell
Cell: a = 9.471 Å, b = 20.236 Å, c = 13.362 Å, β = 115.45 °
Zn ×4; neighbours 1 O at 2.08 Å, 2 Cl at 2.35–2.40 Å, 1 Ge at 2.37 Å
Si ×4; neighbours 3 C at 1.88 Å, 1 Ge at 2.36 Å
Si ×4; neighbours 3 C at 1.88 Å, 1 Ge at 2.36 Å
Si ×4; neighbours 3 C at 1.87 Å, 1 Ge at 2.37 Å
Ge ×4; neighbours 3 Si at 2.36 Å, 1 Zn at 2.37 Å
H ×4; neighbours 1 C at 1.09 Å
H ×4; neighbours 1 C at 1.09 Å
H ×4; neighbours 1 C at 1.09 Å
H ×4; neighbours 1 C at 1.09 Å
H ×4; neighbours 1 C at 1.09 Å
H ×4; neighbours 1 C at 1.09 Å
H ×4; neighbours 1 C at 1.09 Å
H ×4; neighbours 1 C at 1.09 Å
H ×4; neighbours 1 C at 1.09 Å
H ×4; neighbours 1 C at 1.09 Å
H ×4; neighbours 1 C at 1.09 Å
H ×4; neighbours 1 C at 1.09 Å
H ×4; neighbours 1 C at 1.09 Å
H ×4; neighbours 1 C at 1.09 Å
H ×4; neighbours 1 C at 1.09 Å
H ×4; neighbours 1 C at 1.09 Å
H ×4; neighbours 1 C at 1.09 Å
H ×4; neighbours 1 C at 1.09 Å
H ×4; neighbours 1 C at 1.09 Å
H ×4; neighbours 1 C at 1.09 Å
H ×4; neighbours 1 C at 1.09 Å
H ×4; neighbours 1 C at 1.09 Å
H ×4; neighbours 1 C at 1.09 Å
H ×4; neighbours 1 C at 1.09 Å
H ×4; neighbours 1 C at 1.09 Å
H ×4; neighbours 1 C at 1.09 Å
H ×4; neighbours 1 C at 1.09 Å
H ×4; neighbours 1 C at 1.09 Å
H ×4; neighbours 1 C at 1.09 Å
H ×4; neighbours 1 C at 1.09 Å
H ×4; neighbours 1 C at 1.09 Å
H ×4; neighbours 1 C at 1.09 Å
H ×4; neighbours 1 C at 1.09 Å
H ×4; neighbours 1 C at 1.09 Å
H ×4; neighbours 1 C at 1.09 Å
C ×4; neighbours 3 H at 1.09 Å, 1 Si at 1.88 Å
C ×4; neighbours 3 H at 1.09 Å, 1 Si at 1.88 Å
C ×4; neighbours 3 H at 1.09 Å, 1 Si at 1.88 Å
C ×4; neighbours 3 H at 1.09 Å, 1 Si at 1.88 Å
C ×4; neighbours 3 H at 1.09 Å, 1 Si at 1.88 Å
C ×4; neighbours 3 H at 1.09 Å, 1 Si at 1.88 Å
C ×4; neighbours 3 H at 1.09 Å, 1 Si at 1.88 Å
C ×4; neighbours 3 H at 1.09 Å, 1 Si at 1.87 Å
C ×4; neighbours 3 H at 1.09 Å, 1 Si at 1.88 Å
C ×4; neighbours 2 H at 1.09 Å, 1 O at 1.44 Å, 1 C at 1.51 Å
C ×4; neighbours 2 H at 1.09 Å, 2 C at 1.51–1.53 Å
C ×4; neighbours 2 H at 1.09 Å, 2 C at 1.53 Å
C ×4; neighbours 2 H at 1.09 Å, 1 O at 1.45 Å, 1 C at 1.53 Å
Cl ×4; neighbours 2 Zn at 2.35–2.40 Å
O ×4; neighbours 2 C at 1.44 Å, 1 Zn at 2.08 Å
Volume 578.1 Å³ per formula unit, formation energy −0.250 eV/atom

Li9Co5Mn2O16
Space group Cm (No. 8), 64 atoms in the conventional cell
Cell: a = 18.936 Å, b = 2.807 Å, c = 9.865 Å, β = 95.06 °
Li ×2; neighbours 6 O at 1.95–2.37 Å
Li ×2; neighbours 6 O at 1.94–2.20 Å
Li ×2; neighbours 6 O at 1.95–2.15 Å
Li ×2; neighbours 6 O at 2.02–2.16 Å
Li ×2; neighbours 6 O at 1.96–2.43 Å
Li ×2; neighbours 6 O at 1.90–2.30 Å
Li ×2; neighbours 6 O at 1.90–2.25 Å
Li ×2; neighbours 6 O at 1.93–2.32 Å
Li ×2; neighbours 6 O at 2.01–2.07 Å
Mn ×2; neighbours 6 O at 1.87–1.95 Å, 2 Mn at 2.81 Å
Mn ×2; neighbours 6 O at 1.92–2.22 Å, 2 Mn at 2.81 Å
Co ×2; neighbours 6 O at 1.89–1.94 Å
Co ×2; neighbours 6 O at 1.81–1.96 Å
Co ×2; neighbours 6 O at 1.89–1.98 Å
Co ×2; neighbours 6 O at 1.91 Å
Co ×2; neighbours 6 O at 1.83–2.00 Å
O ×2; neighbours 2 Mn at 1.92 Å, 1 Co at 1.94 Å, 3 Li at 2.25–2.30 Å
O ×2; neighbours 1 Co at 1.81 Å, 5 Li at 1.93–2.07 Å
O ×2; neighbours 3 Co at 1.89 Å, 3 Li at 2.15–2.37 Å
O ×2; neighbours 3 Co at 1.92–1.94 Å, 3 Li at 2.02–2.06 Å
O ×2; neighbours 2 Co at 1.92 Å, 3 Li at 2.03–2.08 Å, 1 Mn at 2.08 Å
O ×2; neighbours 3 Co at 1.92–2.00 Å, 3 Li at 2.00–2.11 Å
O ×2; neighbours 3 Mn at 1.94–1.95 Å, 3 Li at 2.20–2.43 Å
O ×2; neighbours 2 Co at 1.89 Å, 4 Li at 1.90–2.01 Å
O ×2; neighbours 2 Co at 1.90 Å, 4 Li at 1.95–2.02 Å
O ×2; neighbours 3 Co at 1.89–1.90 Å, 3 Li at 2.16–2.20 Å
O ×2; neighbours 3 Co at 1.91–1.96 Å, 3 Li at 1.96–2.08 Å
O ×2; neighbours 2 Mn at 1.92 Å, 1 Co at 1.98 Å, 3 Li at 2.13–2.30 Å
O ×2; neighbours 3 Co at 1.92–1.94 Å, 3 Li at 2.05 Å
O ×2; neighbours 3 Mn at 1.90–2.22 Å, 3 Li at 2.15–2.22 Å
O ×2; neighbours 1 Co at 1.83 Å, 5 Li at 1.90–2.06 Å
O ×2; neighbours 1 Mn at 1.87 Å, 2 Co at 1.92 Å, 3 Li at 2.13–2.32 Å
Volume 261.1 Å³ per formula unit, formation energy −1.840 eV/atom

---

# Crystal structures of CdCu10Fe4Sn5Se20 (±30 kJ/mol)

1) C2, 922.8 Å³ per formula unit, relative energy 0.0 kJ/mol; a = 12.628 Å, b = 5.727 Å, c = 25.520 Å, β = 90.8 °
   Cd: 4 Se at 2.62 Å
   Fe: 4 Se at 2.46 Å
   Cu: 4 Se at 2.41 Å
   Sn: 4 Se at 2.54 Å
   Se: 2 Cu at 2.41 Å, 0 to 1 Fe at 2.46 Å, 1 Sn at 2.54 Å, 0 to 1 Cd at 2.62 Å
2) I-4, 922.9 Å³ per formula unit, relative energy 0.4 kJ/mol; a = 12.804 Å, c = 11.259 Å
   Cd: 4 Se at 2.62 Å
   Fe: 4 Se at 2.46 Å
   Cu: 4 Se at 2.41 Å
   Sn: 4 Se at 2.54 Å
   Se: 2 Cu at 2.41 Å, 0 to 1 Fe at 2.46 Å, 1 Sn at 2.54 Å, 0 to 1 Cd at 2.62 Å

---

# Crystal structures of Mg14CdSn (±10 kJ/mol)

A) P-6m2, 357.2 Å³ per formula unit, relative energy 0.0 kJ/mol
   Mg: 10 to 12 Mg at 3.14–3.18 Å, 0 to 2 Sn at 3.17 Å, 0 to 2 Cd at 3.14–3.17 Å
   Cd: 12 Mg at 3.14–3.17 Å
   Sn: 12 Mg at 3.17 Å

B) Amm2, 358.8 Å³ per formula unit, relative energy 14.2 kJ/mol
   Mg: 8 to 12 Mg at 3.12–3.24 Å, 0 to 2 Cd at 3.12–3.21 Å, 0 to 2 Sn at 3.13–3.19 Å
   Cd: 10 Mg at 3.12–3.21 Å, 2 Sn at 3.21 Å
   Sn: 10 Mg at 3.13–3.19 Å, 2 Cd at 3.21 Å

---

# Crystal structures of Mg6CdSnO8 (±7 meV/atom)

A) P4mm, 176.2 Å³ per formula unit, relative energy 0 meV/atom; a = 4.178 Å, c = 10.092 Å
   Mg: 5 to 6 O at 1.94–2.27 Å
   Cd: 5 O at 2.30–2.34 Å
   Sn: 5 O at 2.16–2.64 Å
   O: 1 to 6 Mg at 1.94–2.27 Å, 0 to 2 Sn at 2.16–2.64 Å, 0 to 2 Cd at 2.30–2.34 Å
B) Pmm2, 180.7 Å³ per formula unit, relative energy 73 meV/atom; a = 4.182 Å, b = 8.321 Å, c = 5.193 Å
   Mg: 5 O at 2.02–2.19 Å
   Cd: 5 O at 2.17–2.20 Å
   Sn: 5 O at 2.16–2.18 Å
   O: 3 to 5 Mg at 2.02–2.19 Å, 0 to 2 Cd at 2.17–2.20 Å, 0 to 2 Sn at 2.16–2.18 Å

---

# Crystal structures of CaCdSn (±1.9 kJ/mol)

A) P-62m, 77.5 Å³ per formula unit, energy above the lowest 0.0 kJ/mol
   Ca: 5 Sn at 3.23–3.25 Å, 6 Cd at 3.38–3.65 Å, 4 Ca at 3.92 Å
   Cd: 4 Sn at 2.89–3.01 Å, 2 Cd at 3.30 Å, 6 Ca at 3.38–3.65 Å
   Sn: 6 Cd at 3.01 Å, 3 Ca at 3.23 Å
   Sn: 3 Cd at 2.89 Å, 6 Ca at 3.25 Å

B) F-43m, 82.0 Å³ per formula unit, energy above the lowest 34.6 kJ/mol
   Ca: 4 Cd at 2.99 Å, 6 Sn at 3.45 Å
   Cd: 4 Ca at 2.99 Å, 4 Sn at 2.99 Å
   Sn: 4 Cd at 2.99 Å, 6 Ca at 3.45 Å

---

# Crystal structures of SrMg14CdO16 (±20 kJ/mol)

a) P4/mmm, 321.6 Å³ per formula unit, energy above the lowest 0.0 kJ/mol; a = 8.590 Å, c = 4.358 Å
   Sr: 6 O at 2.18–2.32 Å
   Mg: 6 O at 1.98–2.23 Å
   Cd: 6 O at 2.18–2.24 Å
   O: 4 to 6 Mg at 1.98–2.23 Å, 0 to 2 Sr at 2.18–2.32 Å, 0 to 2 Cd at 2.18–2.24 Å

b) Pmmm, 323.8 Å³ per formula unit, energy above the lowest 43.8 kJ/mol; a = 4.362 Å, b = 8.583 Å, c = 8.650 Å
   Sr: 6 O at 2.18–2.34 Å
   Mg: 6 O at 1.95–2.23 Å
   Cd: 6 O at 2.09–2.30 Å
   O: 4 to 6 Mg at 1.95–2.23 Å, 0 to 2 Sr at 2.18–2.34 Å, 0 to 2 Cd at 2.09–2.30 Å